Crystal structures (computed, ±1.2 kcal/mol per atom)

### CeEr
Space group P-6m2 (No. 187), 2 atoms in the conventional cell
Cell: a = 3.515 Å, c = 5.848 Å
Ce ×1; neighbours 6 Ce at 3.52 Å, 6 Er at 3.56 Å
Er ×1; neighbours 6 Er at 3.52 Å, 6 Ce at 3.56 Å
Volume 62.6 Å³ per formula unit, formation energy 1 kcal/mol

### Ce3Er
Space group Pm-3m (No. 221), 4 atoms in the conventional cell
Cell: a = 5.037 Å
Ce ×3; neighbours 14 Ce at 3.56–5.04 Å, 4 Er at 3.56 Å
Er ×1; neighbours 12 Ce at 3.56 Å
Volume 127.8 Å³ per formula unit, formation energy 3 kcal/mol

### CeEr3
Space group I4/mmm (No. 139), 8 atoms in the conventional cell
Cell: a = 4.984 Å, c = 9.907 Å
Ce ×2; neighbours 12 Er at 3.51 Å, 4 Ce at 4.98 Å
Er ×4; neighbours 4 Ce at 3.51 Å, 8 Er at 3.51 Å
Er ×2; neighbours 8 Er at 3.51 Å, 4 Ce at 3.52 Å
Volume 123.0 Å³ per formula unit, formation energy 4 kcal/mol

### CeErIn2
Space group Fm-3m (No. 225), 16 atoms in the conventional cell
Cell: a = 7.561 Å
Ce ×4; neighbours 8 In at 3.27 Å, 6 Er at 3.78 Å
Er ×4; neighbours 8 In at 3.27 Å, 6 Ce at 3.78 Å
In ×8; neighbours 4 Ce at 3.27 Å, 4 Er at 3.27 Å
Volume 108.1 Å³ per formula unit, formation energy -53 kcal/mol